Crystal structures (computed, ±0.03 eV per atom)

Cu2Pb2Bi4S9
Space group Pnma (No. 62), 68 atoms in the conventional cell
Cell: a = 11.517 Å, b = 3.994 Å, c = 33.566 Å
Cu ×4 at 0.2668 0.2500 0.0706; neighbours 4 S at 2.32–2.41 Å
Cu ×4 at 0.2272 0.7500 0.9036; neighbours 4 S at 2.31–2.41 Å
Bi ×4 at 0.4782 0.2500 0.8935; neighbours 6 S at 2.65–3.08 Å
Bi ×4 at 0.0163 0.7500 0.0630; neighbours 6 S at 2.63–3.19 Å
Bi ×4 at 0.5169 0.7500 0.7765; neighbours 6 S at 2.67–3.03 Å
Bi ×4 at 0.3484 0.7500 0.3200; neighbours 5 S at 2.58–2.97 Å
Pb ×4 at 0.1726 0.2500 0.1665; neighbours 7 S at 2.86–3.17 Å
Pb ×4 at 0.1660 0.2500 0.4972; neighbours 7 S at 2.84–3.29 Å
S ×4 at 0.7807 0.2500 0.5658; neighbours 2 Cu at 2.33 Å, 1 Bi at 2.65 Å, 2 Pb at 2.97 Å
S ×4 at 0.5456 0.7500 0.6256; neighbours 1 Cu at 2.31 Å, 1 Pb at 2.86 Å, 4 Bi at 2.97–2.98 Å
S ×4 at 0.2857 0.2500 0.6018; neighbours 2 Cu at 2.33 Å, 1 Bi at 2.63 Å, 2 Pb at 2.99 Å
S ×4 at 0.7112 0.7500 0.7324; neighbours 3 Bi at 2.68–2.75 Å
S ×4 at 0.8730 0.7500 0.6480; neighbours 1 Cu at 2.41 Å, 3 Bi at 2.72–3.03 Å
S ×4 at 0.0445 0.7500 0.5466; neighbours 1 Cu at 2.32 Å, 3 Pb at 2.84–2.95 Å, 2 Bi at 2.94 Å
S ×4 at 0.1171 0.2500 0.0204; neighbours 1 Cu at 2.41 Å, 3 Bi at 2.72–3.19 Å, 2 Pb at 3.29 Å
S ×4 at 0.8795 0.7500 0.3158; neighbours 3 Bi at 2.67–3.08 Å, 2 Pb at 3.17 Å
S ×4 at 0.5503 0.7500 0.2864; neighbours 3 Bi at 2.58–3.01 Å, 2 Pb at 2.91 Å
Volume 386.0 Å³ per formula unit, formation energy -6.00 eV per formula unit

Tm2MnGe4O12
Space group Cmme (No. 67), 76 atoms in the conventional cell
Cell: a = 13.854 Å, b = 13.972 Å, c = 4.939 Å
Tm ×4 at 0.2500 0.2500 0.0000; neighbours 6 O at 2.17–2.38 Å
Tm ×4 at 0.7500 0.0000 0.0000; neighbours 8 O at 2.31–2.34 Å
Mn ×4 at 0.5000 0.0000 0.0000; neighbours 6 O at 2.12–2.49 Å
Ge ×16 at 0.6134 0.8658 0.4938; neighbours 4 O at 1.71–1.82 Å
O ×16 at 0.6162 0.0517 0.7624; neighbours 1 Ge at 1.71 Å, 1 Mn at 2.12 Å, 1 Tm at 2.31 Å
O ×16 at 0.1973 0.1329 0.7518; neighbours 1 Ge at 1.73 Å, 2 Tm at 2.17–2.34 Å
O ×8 at 0.5000 0.1323 0.3393; neighbours 2 Ge at 1.77 Å, 1 Mn at 2.49 Å
O ×8 at 0.6253 0.7500 0.3303; neighbours 2 Ge at 1.82 Å, 1 Tm at 2.38 Å
Volume 239.0 Å³ per formula unit, formation energy -49.32 eV per formula unit

Na3TiNbSi3O12
Space group Cc (No. 9), 240 atoms in the conventional cell
Cell: a = 15.382 Å, b = 8.870 Å, c = 21.702 Å, β = 90.44 °
Na ×4 at 0.5085 0.4662 0.5035; neighbours 6 O at 2.31–2.66 Å
Na ×4 at 0.6666 0.0055 0.1693; neighbours 6 O at 2.33–2.53 Å
Na ×4 at 0.8358 0.5034 0.8368; neighbours 6 O at 2.35–2.52 Å
Na ×4 at 0.8128 0.1815 0.7516; neighbours 8 O at 2.31–3.02 Å
Na ×4 at 0.5019 0.1336 0.7523; neighbours 8 O at 2.37–2.95 Å
Na ×4 at 0.8532 0.1835 0.4293; neighbours 7 O at 2.38–2.91 Å
Na ×4 at 0.6684 0.6327 0.4172; neighbours 8 O at 2.36–2.90 Å
Na ×4 at 0.5163 0.1964 0.0812; neighbours 8 O at 2.36–3.02 Å
Na ×4 at 0.8354 0.1353 0.0855; neighbours 8 O at 2.35–2.90 Å
Ti ×4 at 0.5010 0.4997 0.6458; neighbours 6 O at 1.82–2.07 Å
Ti ×4 at 0.6642 0.0031 0.3116; neighbours 6 O at 1.82–2.08 Å
Ti ×4 at 0.8344 0.4975 0.9791; neighbours 6 O at 1.84–2.09 Å
Nb ×4 at 0.5011 0.4980 0.3549; neighbours 6 O at 1.87–2.04 Å
Nb ×4 at 0.6677 0.9964 0.0220; neighbours 6 O at 1.87–2.06 Å
Nb ×4 at 0.8316 0.4976 0.6890; neighbours 6 O at 1.88–2.06 Å
Si ×4 at 0.8526 0.8571 0.7479; neighbours 4 O at 1.60–1.65 Å
Si ×4 at 0.6448 0.3565 0.7522; neighbours 4 O at 1.61–1.63 Å
Si ×4 at 0.5032 0.7913 0.7455; neighbours 4 O at 1.60–1.65 Å
Si ×4 at 0.5201 0.8583 0.4143; neighbours 4 O at 1.60–1.64 Å
Si ×4 at 0.8114 0.8500 0.4147; neighbours 4 O at 1.60–1.65 Å
Si ×4 at 0.6672 0.2894 0.4155; neighbours 4 O at 1.60–1.64 Å
Si ×4 at 0.6860 0.3662 0.0780; neighbours 4 O at 1.60–1.65 Å
Si ×4 at 0.9786 0.3582 0.0864; neighbours 4 O at 1.59–1.63 Å
Si ×4 at 0.8331 0.7944 0.0830; neighbours 4 O at 1.61–1.64 Å
O ×4 at 0.8973 0.9302 0.6875; neighbours 1 Si at 1.62 Å, 1 Ti at 1.94 Å, 2 Na at 2.47–2.94 Å
O ×4 at 0.5780 0.4082 0.6980; neighbours 1 Si at 1.62 Å, 1 Ti at 1.82 Å, 1 Na at 2.95 Å
O ×4 at 0.5054 0.6951 0.6826; neighbours 1 Si at 1.61 Å, 1 Ti at 1.91 Å, 1 Na at 2.41 Å
O ×4 at 0.6038 0.5854 0.3169; neighbours 1 Si at 1.63 Å, 1 Nb at 1.95 Å, 1 Na at 2.42 Å
O ×4 at 0.9179 0.1134 0.3071; neighbours 1 Si at 1.65 Å, 1 Nb at 1.93 Å, 2 Na at 2.85–2.91 Å
O ×4 at 0.9957 0.8301 0.3026; neighbours 1 Si at 1.65 Å, 1 Nb at 1.87 Å, 1 Na at 3.02 Å
O ×4 at 0.5652 0.9153 0.3518; neighbours 1 Si at 1.61 Å, 1 Ti at 1.93 Å, 1 Na at 2.40 Å
O ×4 at 0.7497 0.8837 0.3558; neighbours 1 Si at 1.62 Å, 1 Ti at 1.94 Å, 2 Na at 2.53–2.88 Å
O ×4 at 0.6720 0.1712 0.3590; neighbours 1 Si at 1.62 Å, 1 Ti at 1.82 Å
O ×4 at 0.7677 0.0728 0.9762; neighbours 1 Si at 1.65 Å, 1 Nb at 1.96 Å, 2 Na at 2.64–2.82 Å
O ×4 at 0.5851 0.1087 0.9729; neighbours 1 Si at 1.64 Å, 1 Nb at 1.93 Å, 2 Na at 2.70–2.90 Å
O ×4 at 0.6598 0.8164 0.9774; neighbours 1 Si at 1.64 Å, 1 Nb at 1.87 Å
O ×4 at 0.7288 0.4263 0.0154; neighbours 1 Si at 1.61 Å, 1 Ti at 1.92 Å, 1 Na at 2.38 Å
O ×4 at 0.9108 0.3975 0.0307; neighbours 1 Si at 1.63 Å, 1 Ti at 1.84 Å, 1 Na at 2.86 Å
O ×4 at 0.8386 0.6841 0.0241; neighbours 1 Si at 1.61 Å, 1 Ti at 1.92 Å, 2 Na at 2.38–3.00 Å
O ×4 at 0.9379 0.5679 0.6489; neighbours 1 Si at 1.63 Å, 1 Nb at 1.96 Å, 2 Na at 2.51–3.02 Å
O ×4 at 0.7543 0.5953 0.6348; neighbours 1 Si at 1.65 Å, 1 Nb at 1.88 Å, 1 Na at 2.90 Å
O ×4 at 0.8275 0.3076 0.6456; neighbours 1 Si at 1.64 Å, 1 Nb at 1.93 Å, 1 Na at 2.57 Å
O ×4 at 0.9858 0.8209 0.5901; neighbours 1 Si at 1.59 Å, 1 Ti at 2.01 Å, 2 Na at 2.31–2.35 Å
O ×4 at 0.5903 0.5665 0.5866; neighbours 1 Si at 1.60 Å, 1 Ti at 1.98 Å, 2 Na at 2.36–2.39 Å
O ×4 at 0.9182 0.0991 0.5818; neighbours 1 Si at 1.61 Å, 1 Ti at 2.07 Å, 3 Na at 2.36–2.50 Å
O ×4 at 0.5108 0.6740 0.4153; neighbours 1 Si at 1.64 Å, 1 Nb at 2.04 Å, 3 Na at 2.45–2.66 Å
O ×4 at 0.9051 0.9342 0.4102; neighbours 1 Si at 1.63 Å, 1 Nb at 1.99 Å, 2 Na at 2.39–2.58 Å
O ×4 at 0.5821 0.3962 0.4143; neighbours 1 Si at 1.62 Å, 1 Nb at 2.00 Å, 2 Na at 2.34–2.48 Å
O ×4 at 0.6539 0.8237 0.2499; neighbours 1 Si at 1.61 Å, 1 Ti at 2.08 Å, 3 Na at 2.37–2.45 Å
O ×4 at 0.7601 0.0627 0.2554; neighbours 1 Si at 1.60 Å, 1 Ti at 1.99 Å, 2 Na at 2.31–2.40 Å
O ×4 at 0.5843 0.0966 0.2509; neighbours 1 Si at 1.60 Å, 1 Ti at 1.98 Å, 2 Na at 2.33–2.40 Å
O ×4 at 0.6806 0.1820 0.0786; neighbours 1 Si at 1.64 Å, 1 Nb at 2.06 Å, 3 Na at 2.42–2.53 Å
O ×4 at 0.5705 0.9455 0.0785; neighbours 1 Si at 1.62 Å, 1 Nb at 1.99 Å, 2 Na at 2.38–2.51 Å
O ×4 at 0.7484 0.9050 0.0832; neighbours 1 Si at 1.63 Å, 1 Nb at 1.98 Å, 2 Na at 2.43 Å
O ×4 at 0.8199 0.3295 0.9201; neighbours 1 Si at 1.60 Å, 1 Ti at 1.98 Å, 2 Na at 2.36–2.39 Å
O ×4 at 0.9244 0.5735 0.9228; neighbours 1 Si at 1.60 Å, 1 Ti at 1.97 Å, 2 Na at 2.38–2.42 Å
O ×4 at 0.7543 0.6118 0.9166; neighbours 1 Si at 1.60 Å, 1 Ti at 2.09 Å, 3 Na at 2.35–2.54 Å
O ×4 at 0.8475 0.6744 0.7448; neighbours 1 Si at 1.62 Å, 1 Nb at 1.99 Å, 2 Na at 2.41–2.51 Å
O ×4 at 0.7413 0.4294 0.7466; neighbours 1 Si at 1.63 Å, 1 Nb at 1.97 Å, 2 Na at 2.46–2.52 Å
O ×4 at 0.9134 0.3894 0.7504; neighbours 1 Si at 1.64 Å, 1 Nb at 2.06 Å, 3 Na at 2.41–2.56 Å
Volume 246.7 Å³ per formula unit, formation energy -58.34 eV per formula unit

Al
Space group P1 (No. 1), 100 atoms in the conventional cell
Cell: a = 11.471 Å, b = 11.935 Å, c = 12.712 Å, α = 94.63 °, β = 100.86 °, γ = 95.77 °
Al: neighbours 6 to 12 Al at 2.64–3.02 Å
Volume 16.9 Å³ per formula unit, formation energy 0.08 eV per formula unit

---

Crystal structures (±0.7 kcal/mol per atom)

### NaScTaP3O12
Space group R3c (No. 161), 108 atoms in the conventional cell
Cell: a = 8.703 Å, c = 22.078 Å
Na ×6 at 0.3333 0.6667 0.1626; neighbours 6 O at 2.45–2.50 Å
Sc ×6 at 0.3333 0.6667 0.0228; neighbours 6 O at 2.01–2.08 Å
Ta ×6 at 0.3333 0.6667 0.3115; neighbours 6 O at 1.95–2.00 Å
P ×18 at 0.2881 0.9946 0.2512; neighbours 4 O at 1.49–1.57 Å
O ×18 at 0.1956 0.0039 0.3066; neighbours 1 P at 1.49 Å, 1 Sc at 2.01 Å
O ×18 at 0.4695 0.3108 0.0268; neighbours 1 P at 1.57 Å, 1 Ta at 1.95 Å
O ×18 at 0.3455 0.4845 0.0804; neighbours 1 P at 1.50 Å, 1 Sc at 2.08 Å, 1 Na at 2.45 Å
O ×18 at 0.2982 0.8211 0.2527; neighbours 1 P at 1.56 Å, 1 Ta at 2.00 Å, 1 Na at 2.50 Å
Volume 241.4 Å³ per formula unit, formation energy −1211 kcal/mol
Same arrangement of atoms: NaZrNbP3O12, NaMgGaS3O12, NaZnYS3O12, CaTiMoP3O12

### Zn2SnTa2O8
Space group C2/c (No. 15), 52 atoms in the conventional cell
Cell: a = 20.696 Å, b = 5.857 Å, c = 5.363 Å, β = 92.66 °
Ta ×8 at 0.6255 0.6594 0.2144; neighbours 6 O at 1.84–2.22 Å
Zn ×8 at 0.7789 0.6515 0.2778; neighbours 4 O at 1.94–2.08 Å
Sn ×4 at 0.5000 0.1894 0.2500; neighbours 6 O at 2.41–2.51 Å
O ×8 at 0.5806 0.5855 0.5162; neighbours 2 Ta at 1.95–1.99 Å, 1 Sn at 2.51 Å
O ×8 at 0.5696 0.8891 0.1145; neighbours 1 Ta at 1.84 Å, 2 Sn at 2.41 Å
O ×8 at 0.6824 0.6098 0.9175; neighbours 1 Zn at 1.94 Å, 2 Ta at 2.04–2.22 Å
O ×8 at 0.6987 0.1498 0.8533; neighbours 3 Zn at 1.96–2.08 Å, 1 Ta at 2.00 Å
Volume 162.4 Å³ per formula unit, formation energy −719 kcal/mol

### La3AlFeS7
Space group P6_3 (No. 173), 24 atoms in the conventional cell
Cell: a = 10.188 Å, c = 5.939 Å
La ×6 at 0.3733 0.1371 0.7525; neighbours 8 S at 2.86–3.38 Å
Al ×2 at 0.6667 0.3333 0.3327; neighbours 4 S at 2.20–2.24 Å
Fe ×2 at 0.0000 0.0000 0.9803; neighbours 6 S at 2.53–2.58 Å
S ×6 at 0.2329 0.0859 0.2242; neighbours 2 Fe at 2.53–2.58 Å, 4 La at 2.92–3.38 Å
S ×6 at 0.5178 0.4161 0.4775; neighbours 1 Al at 2.24 Å, 3 La at 2.86–2.99 Å
S ×2 at 0.6667 0.3333 0.9630; neighbours 1 Al at 2.20 Å, 3 La at 2.92 Å
Volume 266.9 Å³ per formula unit, formation energy −543 kcal/mol
Same arrangement of atoms: NaY3SiS7, Ce3AlFeS7, La3GaFeS7, NiPr3AlS7